# Relaxed crystal structures (computed, ±0.05 eV per atom)

### GdNiSb
Space group F-43m (No. 216), 12 atoms in the conventional cell
Cell: a = 6.336 Å
Gd ×4 at 0.0000 0.0000 0.0000; neighbours 4 Ni at 2.74 Å, 6 Sb at 3.17 Å, 12 Gd at 4.48 Å
Ni ×4 at 0.7500 0.2500 0.7500; neighbours 4 Sb at 2.74 Å, 4 Gd at 2.74 Å
Sb ×4 at 0.0000 0.5000 0.0000; neighbours 4 Ni at 2.74 Å, 6 Gd at 3.17 Å
Volume 63.6 Å³ per formula unit, formation energy -3.01 eV per formula unit

### Gd2NiSi3
Space group P-6m2 (No. 187), 6 atoms in the conventional cell
Cell: a = 4.007 Å, c = 8.033 Å
Gd ×2 at 0.6667 0.3333 0.2439; neighbours 3 Ni at 3.03 Å, 9 Si at 3.03–3.10 Å, 8 Gd at 3.92–4.12 Å
Si ×1 at 0.3333 0.6667 0.5000; neighbours 3 Si at 2.31 Å, 6 Gd at 3.10 Å
Si ×1 at 0.0000 0.0000 0.0000; neighbours 3 Ni at 2.31 Å, 6 Gd at 3.03 Å
Si ×1 at 0.0000 0.0000 0.5000; neighbours 3 Si at 2.31 Å, 6 Gd at 3.10 Å
Ni ×1 at 0.3333 0.6667 0.0000; neighbours 3 Si at 2.31 Å, 6 Gd at 3.03 Å
Volume 111.7 Å³ per formula unit, formation energy -4.29 eV per formula unit

### GdNi2Si2
Space group I4/mmm (No. 139), 10 atoms in the conventional cell
Cell: a = 3.966 Å, c = 9.556 Å
Gd ×2 at 0.5000 0.5000 0.5000; neighbours 10 Si at 3.06–3.56 Å, 8 Ni at 3.10 Å, 4 Gd at 3.97 Å
Si ×4 at 0.0000 0.0000 0.6272; neighbours 4 Ni at 2.30 Å, 1 Si at 2.43 Å, 5 Gd at 3.06–3.56 Å
Ni ×4 at 0.0000 0.5000 0.7500; neighbours 4 Si at 2.30 Å, 4 Ni at 2.80 Å, 4 Gd at 3.10 Å
Volume 75.2 Å³ per formula unit, formation energy -4.22 eV per formula unit

### GdNiSi2
Space group Cmcm (No. 63), 16 atoms in the conventional cell
Cell: a = 4.026 Å, b = 16.343 Å, c = 3.972 Å
Gd ×4 at 0.0000 0.1064 0.2500; neighbours 10 Si at 3.03–3.13 Å, 5 Ni at 3.07–3.51 Å, 6 Gd at 3.97–4.03 Å
Si ×4 at 0.0000 0.4595 0.2500; neighbours 1 Ni at 2.26 Å, 2 Si at 2.39 Å, 6 Gd at 3.03–3.13 Å
Si ×4 at 0.5000 0.2502 0.2500; neighbours 4 Ni at 2.30–2.32 Å, 4 Gd at 3.07–3.09 Å
Ni ×4 at 0.0000 0.3212 0.2500; neighbours 5 Si at 2.26–2.32 Å, 5 Gd at 3.07–3.51 Å
Volume 65.3 Å³ per formula unit, formation energy -3.39 eV per formula unit